# Crystal structures of CaIn2 (calculated, from a machine-learned potential, ±0.5 kcal/mol)

1) Immm, 79.4 Å³ per formula unit, energy above the lowest 2.9 kcal/mol
   Ca: 12 In at 3.23–3.62 Å, 2 Ca at 3.80 Å
   Ca: 12 In at 3.24–3.61 Å, 2 Ca at 3.80 Å
   In: 4 In at 2.87–3.12 Å, 6 Ca at 3.23–3.62 Å
2) P6_3/mmc, 78.5 Å³ per formula unit, energy above the lowest 0.0 kcal/mol
   Ca: 12 In at 3.20–3.62 Å, 2 Ca at 3.84 Å
   In: 4 In at 2.90–3.10 Å, 6 Ca at 3.20–3.62 Å